Relaxed crystal structures (calculated, machine-learned potential, ±3 kJ/mol per atom)

### SrCa7Mn7TiO20
Space group P1 (No. 1), 144 atoms in the conventional cell
Cell: a = 10.650 Å, b = 10.875 Å, c = 17.102 Å, α = 108.42 °, β = 108.03 °, γ = 90.04 °
Sr: neighbours 9 O at 2.37–3.03 Å
Ca: neighbours 8 to 9 O at 2.21–3.13 Å
Ti: neighbours 6 O at 1.90–2.02 Å
Mn: neighbours 4 to 6 O at 1.81–2.25 Å
O: neighbours 0 to 2 Mn at 1.81–2.25 Å, 1 to 4 Ca at 2.21–3.13 Å, 0 to 3 Sr at 2.37–3.03 Å, 0 to 2 Ti at 1.90–2.02 Å
Volume 444.1 Å³ per formula unit, formation energy -9392 kJ/mol

### Sr3CaMn3TiO12
Space group Pm (No. 6), 40 atoms in the conventional cell
Cell: a = 7.591 Å, b = 7.596 Å, c = 7.602 Å, β = 90.05 °
Sr ×1 at 0.2472 0.5000 0.2481
Sr ×1 at 0.7534 0.5000 0.2578
Sr ×1 at 0.7527 0.5000 0.7585
Sr ×1 at 0.2469 0.0000 0.2376
Sr ×1 at 0.7511 0.0000 0.2466
Sr ×1 at 0.2465 0.0000 0.7459
Ca ×1 at 0.2473 0.5000 0.7555
Ca ×1 at 0.7484 0.0000 0.7528
Ti ×2 at 0.4975 0.7501 0.5024
Mn ×2 at 0.9980 0.7499 0.9975
Mn ×2 at 0.4982 0.7488 0.9989
Mn ×2 at 0.9992 0.7502 0.5023
O ×1 at 0.9789 0.5000 0.0162
O ×1 at 0.5246 0.5000 0.0180
O ×1 at 0.0253 0.5000 0.4883
O ×1 at 0.4805 0.5000 0.4873
O ×1 at 0.0179 0.0000 0.9814
O ×1 at 0.4831 0.0000 0.9793
O ×1 at 0.9712 0.0000 0.5264
O ×1 at 0.5241 0.0000 0.5229
O ×2 at 0.9865 0.7652 0.2491
O ×2 at 0.5122 0.7646 0.2456
O ×2 at 0.0229 0.7270 0.7505
O ×2 at 0.4824 0.7288 0.7542
O ×2 at 0.2508 0.7285 0.0111
O ×2 at 0.7519 0.7746 0.9754
O ×2 at 0.2461 0.7736 0.4867
O ×2 at 0.7548 0.7304 0.5147
Volume 219.2 Å³ per formula unit, formation energy -5321 kJ/mol

### SrCa7Mn6Ti2O22
Space group P1 (No. 1), 38 atoms in the conventional cell
Cell: a = 7.507 Å, b = 7.556 Å, c = 7.619 Å, α = 89.93 °, β = 89.79 °, γ = 89.78 °
Sr ×1 at 0.2381 0.7475 0.7591
Ca ×1 at 0.2534 0.7127 0.2662
Ca ×1 at 0.2618 0.2513 0.7622
Ca ×1 at 0.2543 0.2390 0.2804
Ca ×1 at 0.7399 0.7537 0.7221
Ca ×1 at 0.7512 0.7555 0.2491
Ca ×1 at 0.7606 0.2534 0.7333
Ca ×1 at 0.7426 0.2846 0.2371
Ti ×1 at 0.9959 0.0120 0.0259
Ti ×1 at 0.5081 0.0038 0.9965
Mn ×1 at 0.0014 0.9983 0.4952
Mn ×1 at 0.0011 0.5027 0.9980
Mn ×1 at 0.0025 0.4933 0.5090
Mn ×1 at 0.5038 0.9982 0.5032
Mn ×1 at 0.5004 0.5007 0.0040
Mn ×1 at 0.5000 0.4917 0.4946
O ×1 at 0.9488 0.0500 0.2465
O ×1 at 0.9615 0.5421 0.7566
O ×1 at 0.0324 0.4613 0.2514
O ×1 at 0.4676 0.9709 0.7408
O ×1 at 0.5422 0.0314 0.2431
O ×1 at 0.4643 0.4596 0.2490
O ×1 at 0.2482 0.0410 0.0057
O ×1 at 0.2530 0.9692 0.4567
O ×1 at 0.2543 0.4827 0.9512
O ×1 at 0.2537 0.5193 0.5387
O ×1 at 0.7634 0.9693 0.9388
O ×1 at 0.7546 0.0130 0.5495
O ×1 at 0.7517 0.5323 0.0348
O ×1 at 0.7504 0.4627 0.4924
O ×1 at 0.0338 0.7563 0.0357
O ×1 at 0.9754 0.7489 0.4765
O ×1 at 0.9729 0.2542 0.9553
O ×1 at 0.0345 0.2384 0.5562
O ×1 at 0.4765 0.7520 0.0188
O ×1 at 0.5330 0.7439 0.4804
O ×1 at 0.5374 0.2585 0.9483
O ×1 at 0.4754 0.2447 0.5378
Volume 432.1 Å³ per formula unit, formation energy -10144 kJ/mol

---

Crystal structures of SrCa7Mn5Ti3O20 (±6 kcal/mol)

A) P1, 470.5 Å³ per formula unit, relative energy 7.6 kcal/mol; a = 7.551 Å, b = 7.841 Å, c = 7.951 Å, α = 91.3 °, β = 91.0 °, γ = 90.5 °
   Sr: 8 O at 2.38–3.15 Å
   Ca: 6 to 9 O at 2.28–3.12 Å
   Ti: 4 to 5 O at 1.75–2.02 Å
   Mn: 5 to 6 O at 1.85–2.32 Å
   O: 0 to 2 Ti at 1.75–2.02 Å, 1 to 4 Ca at 2.28–3.12 Å, 0 to 2 Mn at 1.85–2.32 Å, 0 to 1 Sr at 2.38–3.15 Å
B) P1, 472.2 Å³ per formula unit, relative energy 0.0 kcal/mol; a = 11.069 Å, b = 11.156 Å, c = 15.301 Å, α = 89.7 °, β = 89.0 °, γ = 88.7 °
   Sr: 7 to 9 O at 2.35–3.36 Å
   Ca: 6 to 9 O at 2.19–3.14 Å
   Ti: 4 to 6 O at 1.75–2.48 Å
   Mn: 4 to 6 O at 1.82–2.50 Å
   O: 0 to 2 Mn at 1.82–2.50 Å, 0 to 4 Ca at 2.19–3.14 Å, 0 to 2 Sr at 2.35–3.36 Å, 0 to 2 Ti at 1.75–2.48 Å